Bond lengths by coordination number (calculated, machine-learned potential)

bond       neighbours  average length, median (Å)  average length, middle 80% (Å)  crystals  example
Pb(II)–Cl  6           2.85                        2.80–2.87                       4         Cs4PbCl6

Lowest-energy products of mixtures of solids, 0 K

PbCl2 + Ba = Pb + BaCl2   -5.25 ± 0.08 eV
3 AsCl5 + 5 Dy = 3 As + 5 DyCl3   -41.84 ± 0.5 eV

PbCl2 + HCl: no products of lower energy found

BBr3 + Gd ⟶ B + GdBr3
Formation energies (eV): BBr3 -2.42; Gd 0.00; B 0.00; GdBr3 -8.40.
ΔE = 1×(0.00) + 1×(-8.40) − 1×(-2.42) − 1×(0.00) = -5.98 ± 0.1 eV

FeBr3 + AlBr3: no products of lower energy found

EuSe + Na: no products of lower energy found

Sc2Te3 + Ti: no products of lower energy found

3 VCl5 + 2 Tc ⟶ 2 TcCl3 + 3 VCl3
Formation energies (eV): VCl5 -6.21; Tc 0.00; TcCl3 -3.22; VCl3 -6.12.
ΔE = 2×(-3.22) + 3×(-6.12) − 3×(-6.21) − 2×(0.00) = -6.17 ± 0.4 eV

3 PbBr2 + 2 Ho ⟶ 3 Pb + 2 HoBr3
Formation energies (eV): PbBr2 -2.744; Ho 0.000; Pb 0.000; HoBr3 -8.148.
ΔE = 3×(0.000) + 2×(-8.148) − 3×(-2.744) − 2×(0.000) ≈ -8.06 ± 0.2 eV

HfBr4 + Cd: no products of lower energy found

EuTe + Sc: no products of lower energy found

TlI3 + Fe ⟶ TlFeI3
Formation energies (eV): TlI3 -1.34; Fe 0.00; TlFeI3 -2.51.
ΔE = 1×(-2.51) − 1×(-1.34) − 1×(0.00) = -1.17 ± 0.1 eV

PbCl2 + 2 Li -> Pb + 2 LiCl   −4.78 ± 0.1 eV
CuO + 2 Li -> Cu + Li2O   −4.62 ± 0.08 eV
EuI2 + AgI: no products of lower energy found
ZnTe + Sc2Te3: no products of lower energy found

Chlorides of Pb (±0.7 kcal/mol per atom of the compound)

compound  Cl per Pb  formation energy per Pb (kcal/mol)  formation energy per Cl (kcal/mol)
PbCl2     2.00       -86                                 -43
PbCl4     4.00       -83                                 -21

PbCl2 + Cl2 -> PbCl4: 3 ± 2 kcal/mol, or 1 per Cl

Lowest-energy products of mixtures of solids, 0 K

PbCl2 + Ru: no products of lower energy found
WTe2 + Y2Te3: no products of lower energy found
Y2O3 + BaO → BaY2O4   -6 ± 3 kcal/mol
ZnCl2 + Rh: no products of lower energy found
SnI4 + GaI3: no products of lower energy found
SrBr2 + BaBr2: no products of lower energy found
Li2Se + PtSe2: no products of lower energy found
Tm2O3 + NiO: no products of lower energy found
2 PuF4 + Cd → CdF2 + 2 PuF3   -51 ± 5 kcal/mol
RbF + Al: no products of lower energy found

2 PbCl4 + 2 PtCl2 → Cl2 + 2 PbCl2 + 2 PtCl3
Formation energies (kcal/mol): PbCl4 -83; PtCl2 -32; Cl2 0; PbCl2 -86; PtCl3 -46.
ΔE = 1×(0) + 2×(-86) + 2×(-46) − 2×(-83) − 2×(-32) = -34 ± 7 kcal/mol

YF3 + Ho: no products of lower energy found

HgI2 + InI3: no products of lower energy found

Pm2S3 + Mn → MnS + 2 PmS
Formation energies (kcal/mol): Pm2S3 -272.2; Mn 0.0; MnS -52.2; PmS -110.5.
ΔE = 1×(-52.2) + 2×(-110.5) − 1×(-272.2) − 1×(0.0) ≈ -1 ± 5 kcal/mol

Polymorphs of KPb2Cl5 (±7 meV/atom)

A) P2_1/c, 212.8 Å³ per formula unit, energy above the lowest 0 meV/atom; a = 8.754 Å, b = 7.864 Å, c = 12.366 Å, β = 90.1 °
   K (0.990, 0.949, 0.670): 9 Cl at 3.15–3.80 Å
   Pb (0.491, 0.995, 0.675): 8 Cl at 2.84–3.41 Å
   Pb (0.245, 0.568, 0.494): 7 Cl at 2.82–3.11 Å
   Cl (0.543, 0.833, 0.901): 4 Pb at 2.84–3.11 Å
   Cl (0.276, 0.961, 0.499): 3 Pb at 2.89–3.11 Å, 2 K at 3.21–3.29 Å
   Cl (0.958, 0.822, 0.917): 2 Pb at 2.82–2.85 Å, 3 K at 3.15–3.80 Å
   Cl (0.264, 0.690, 0.722): 3 Pb at 2.93–3.17 Å, 2 K at 3.21 Å
   Cl (0.732, 0.654, 0.688): 3 Pb at 2.85–3.41 Å, 2 K at 3.25–3.39 Å

B) Pna2_1, 213.1 Å³ per formula unit, energy above the lowest 13 meV/atom; a = 12.311 Å, b = 7.938 Å, c = 8.721 Å
   K (0.672, 0.033, 0.506): 9 Cl at 3.06–3.96 Å
   Pb (0.680, 0.005, 0.022): 7 Cl at 2.72–3.35 Å
   Pb (0.998, 0.082, 0.247): 7 Cl at 2.87–2.99 Å
   Cl (0.505, 0.042, 0.243): 3 Pb at 2.92–3.35 Å, 2 K at 3.06–3.09 Å
   Cl (0.191, 0.146, 0.735): 2 Pb at 2.72–2.95 Å, 2 K at 3.23 Å
   Cl (0.911, 0.178, 0.539): 3 Pb at 2.83–2.97 Å, 2 K at 3.17–3.96 Å
   Cl (0.902, 0.157, 0.953): 3 Pb at 2.88–3.05 Å, 1 K at 3.15 Å
   Cl (0.225, 0.190, 0.256): 3 Pb at 2.93–3.22 Å, 2 K at 3.08–3.16 Å

Lowest-energy products of mixtures of solids, 0 K

PbCl2 + Eu ⟶ Pb + EuCl2
Formation energies (kcal/mol): PbCl2 -85.7; Eu 0.0; Pb 0.0; EuCl2 -197.3.
ΔE = 1×(0.0) + 1×(-197.3) − 1×(-85.7) − 1×(0.0) ≈ -112 ± 1.8 kcal/mol

LaI3 + Fe: no products of lower energy found

6 Tm2Te3 + 9 Zr ⟶ 12 TmTe + 2 Zr2Te + Zr5Te4
Formation energies (kcal/mol): Tm2Te3 -186.98; Zr 0.00; TmTe -73.32; Zr2Te -54.82; Zr5Te4 -207.03.
ΔE = 12×(-73.32) + 2×(-54.82) + 1×(-207.03) − 6×(-186.98) − 9×(0.00) ≈ -75 ± 30 kcal/mol

4 HCl + U ⟶ 2 H2 + UCl4
Formation energies (kcal/mol): HCl -28.6; U 0.0; H2 0.0; UCl4 -246.8.
ΔE = 2×(0.0) + 1×(-246.8) − 4×(-28.6) − 1×(0.0) ≈ -132 ± 11 kcal/mol

CuF2 + Pt: no products of lower energy found

HfSe2 + BaSe: no products of lower energy found

Bond lengths by coordination number

bond,neighbours,"average length, median (Å)","average length, middle 80% (Å)",crystals,example
Pb–Cl,6,2.86,2.50–2.89,19,CsPbTa6Cl18
Pb–Cl,7,2.95,2.92–2.97,8,TlPb2Cl5
Pb–Cl,8,3.00,2.97–3.07,5,PbCl2